## Crystal structures (computed, machine-learned potential, ±0.05 eV per atom)

PrIn3
Space group Pm-3m (No. 221), 4 atoms in the conventional cell
Cell: a = 4.640 Å
Pr ×1 at 0.5000 0.5000 0.5000; neighbours 12 In at 3.28 Å, 6 Pr at 4.64 Å
In ×3 at 0.0000 0.5000 0.0000; neighbours 4 Pr at 3.28 Å, 8 In at 3.28 Å
Volume 99.9 Å³ per formula unit, formation energy -2.41 eV per formula unit
Same arrangement of atoms: URh3, LuRh3, SrTl3, ScPd3

---

PrPt4In
Space group F-43m (No. 216), 24 atoms in the conventional cell
Cell: a = 7.585 Å
Pr ×4 at 0.0000 0.5000 0.5000; neighbours 12 Pt at 3.15 Å, 4 In at 3.28 Å
In ×4 at 0.7500 0.2500 0.7500; neighbours 12 Pt at 3.14 Å, 4 Pr at 3.28 Å
Pt ×16 at 0.8755 0.8755 0.6245; neighbours 6 Pt at 2.67–2.69 Å, 3 In at 3.14 Å, 3 Pr at 3.15 Å
Volume 109.1 Å³ per formula unit, formation energy -4.95 eV per formula unit
Same arrangement of atoms: GdLuAl4, GdDyAl4, SmCu4Ag, UCu4Ag

---

PrPtIn
Space group P-62m (No. 189), 9 atoms in the conventional cell
Cell: a = 7.615 Å, c = 4.008 Å
Pr ×3 at 0.5881 0.0000 0.5000; neighbours 5 Pt at 3.05–3.14 Å, 6 In at 3.26–3.39 Å, 6 Pr at 3.98–4.01 Å
In ×3 at 0.2511 0.0000 0.0000; neighbours 4 Pt at 2.77–2.90 Å, 6 Pr at 3.26–3.39 Å, 2 In at 3.31 Å
Pt ×2 at 0.3333 0.6667 0.0000; neighbours 3 In at 2.90 Å, 6 Pr at 3.05 Å
Pt ×1 at 0.0000 0.0000 0.5000; neighbours 6 In at 2.77 Å, 3 Pr at 3.14 Å
Volume 67.1 Å³ per formula unit, formation energy -3.17 eV per formula unit
Same arrangement of atoms: MgTmAu, TmAuCd, PrPdIn, TbIrSn

---

Pr12Pt7In
Space group I4/mcm (No. 140), 80 atoms in the conventional cell
Cell: a = 11.948 Å, c = 14.467 Å
Pr ×32 at 0.9274 0.2072 0.1426; neighbours 5 Pt at 2.94–3.36 Å, 1 In at 3.34 Å, 10 Pr at 3.56–4.79 Å
Pr ×8 at 0.6728 0.1728 0.0000; neighbours 5 Pt at 2.82–3.60 Å, 10 Pr at 3.55–3.86 Å
Pr ×8 at 0.5000 0.0000 0.1397; neighbours 6 Pt at 2.92–3.79 Å, 12 Pr at 3.19–4.79 Å
In ×4 at 0.5000 0.5000 0.5000; neighbours 8 Pr at 3.34 Å
Pt ×16 at 0.1740 0.3260 0.1950; neighbours 9 Pr at 2.82–3.79 Å, 1 Pt at 3.02 Å
Pt ×8 at 0.6251 0.1251 0.5000; neighbours 9 Pr at 2.92–3.60 Å
Pt ×4 at 0.5000 0.5000 0.2500; neighbours 8 Pr at 3.05 Å
Volume 516.4 Å³ per formula unit, formation energy -17.89 eV per formula unit
Same arrangement of atoms: Nd12Pt7In, Ho12Pt7In, Ce12Pt7In

## Crystal structures (±0.05 eV/atom)

### K2CuPrF6
Space group Fm-3m (No. 225), 40 atoms in the conventional cell
Cell: a = 8.897 Å
K ×8 at 0.7500 0.2500 0.7500; neighbours 12 F at 3.15 Å
Pr ×4 at 0.5000 0.0000 0.0000; neighbours 6 F at 2.24 Å
Cu ×4 at 0.5000 0.5000 0.0000; neighbours 6 F at 2.20 Å
F ×24 at 0.5000 0.5000 0.2478; neighbours 1 Cu at 2.20 Å, 1 Pr at 2.24 Å, 4 K at 3.15 Å
Volume 176.1 Å³ per formula unit, formation energy −3.043 eV/atom
Same arrangement of atoms: Rb2NaNdCl6, Ba2LuReO6, Sr2SmUO6, Eu2HfVO6

---

### Rb2Mo6H2Cl14O
Space group Cc (No. 9), 100 atoms in the conventional cell
Cell: a = 18.989 Å, b = 14.896 Å, c = 9.090 Å, β = 115.54 °
Rb ×4 at 0.0001 0.5579 0.7486; neighbours 8 Cl at 3.18–3.77 Å
Rb ×4 at 0.0003 0.0014 0.9988; neighbours 2 O at 3.13–3.27 Å, 8 Cl at 3.16–3.86 Å
Mo ×4 at 0.2067 0.7275 0.6413; neighbours 5 Cl at 2.44–2.47 Å, 4 Mo at 2.60 Å
Mo ×4 at 0.8345 0.3038 0.6638; neighbours 5 Cl at 2.45–2.48 Å, 4 Mo at 2.59–2.61 Å
Mo ×4 at 0.1661 0.6959 0.3335; neighbours 5 Cl at 2.45–2.48 Å, 4 Mo at 2.59–2.61 Å
Mo ×4 at 0.3004 0.6415 0.5507; neighbours 5 Cl at 2.43–2.47 Å, 4 Mo at 2.59 Å
Mo ×4 at 0.7003 0.3582 0.4466; neighbours 5 Cl at 2.43–2.47 Å, 4 Mo at 2.59 Å
Mo ×4 at 0.7939 0.2721 0.3560; neighbours 5 Cl at 2.44–2.47 Å, 4 Mo at 2.60 Å
H ×4 at 0.0448 0.1915 0.2732; neighbours 1 O at 0.97 Å
H ×4 at 0.9560 0.1911 0.2117; neighbours 1 O at 0.97 Å
Cl ×4 at 0.9448 0.3797 0.8804; neighbours 1 Mo at 2.45 Å, 2 Rb at 3.18–3.27 Å
Cl ×4 at 0.1769 0.5740 0.5270; neighbours 3 Mo at 2.47 Å, 1 Rb at 3.77 Å
Cl ×4 at 0.9190 0.2178 0.5689; neighbours 3 Mo at 2.46–2.48 Å, 1 Rb at 3.78 Å
Cl ×4 at 0.6323 0.5009 0.3745; neighbours 1 Mo at 2.43 Å, 2 Rb at 3.16–3.25 Å
Cl ×4 at 0.0816 0.7818 0.4283; neighbours 3 Mo at 2.46 Å, 1 Rb at 3.75 Å
Cl ×4 at 0.8547 0.3024 0.1731; neighbours 1 Mo at 2.44 Å, 1 Rb at 3.29 Å
Cl ×4 at 0.2587 0.6177 0.2569; neighbours 3 Mo at 2.45 Å
Cl ×4 at 0.1460 0.6972 0.8243; neighbours 1 Mo at 2.44 Å, 1 Rb at 3.29 Å
Cl ×4 at 0.8237 0.4257 0.4702; neighbours 3 Mo at 2.47 Å, 1 Rb at 3.77 Å
Cl ×4 at 0.7419 0.3820 0.7405; neighbours 3 Mo at 2.45 Å
Cl ×4 at 0.0558 0.6199 0.1170; neighbours 1 Mo at 2.45 Å, 2 Rb at 3.18–3.27 Å
Cl ×4 at 0.8369 0.1769 0.8394; neighbours 3 Mo at 2.46 Å, 1 Rb at 3.83 Å
Cl ×4 at 0.1637 0.8228 0.1578; neighbours 3 Mo at 2.46 Å, 1 Rb at 3.86 Å
Cl ×4 at 0.3684 0.4988 0.6230; neighbours 1 Mo at 2.43 Å, 2 Rb at 3.16–3.25 Å
O ×4 at 0.0004 0.1516 0.2405; neighbours 2 H at 0.97 Å, 2 Rb at 3.13–3.27 Å
Volume 580.0 Å³ per formula unit, formation energy −1.289 eV/atom

---

### LiEr2Al
Space group Fm-3m (No. 225), 16 atoms in the conventional cell
Cell: a = 7.167 Å
Li ×4 at 0.0000 0.5000 0.0000; neighbours 8 Er at 3.10 Å
Er ×8 at 0.7500 0.7500 0.2500; neighbours 4 Al at 3.10 Å, 4 Li at 3.10 Å, 6 Er at 3.58 Å
Al ×4 at 0.0000 0.5000 0.5000; neighbours 8 Er at 3.10 Å
Volume 92.0 Å³ per formula unit, formation energy −0.239 eV/atom
Same arrangement of atoms: La2ZnGa

---

### AgAlW2O8
Space group P2/c (No. 13), 24 atoms in the conventional cell
Cell: a = 5.027 Å, b = 5.812 Å, c = 10.268 Å, β = 117.76 °
Al ×2 at 0.5000 0.6893 0.2500; neighbours 6 O at 1.85–2.07 Å
Ag ×2 at 0.0000 0.3469 0.2500; neighbours 6 O at 2.18–2.37 Å
W ×4 at 0.2636 0.1771 0.0057; neighbours 6 O at 1.78–2.17 Å
O ×4 at 0.7288 0.4145 0.3825; neighbours 1 W at 1.78 Å, 1 Al at 2.07 Å, 1 Ag at 2.37 Å
O ×4 at 0.3443 0.9003 0.8866; neighbours 2 W at 1.81–2.17 Å, 1 Ag at 2.18 Å
O ×4 at 0.2952 0.6712 0.3598; neighbours 1 W at 1.81 Å, 1 Al at 1.85 Å, 1 Ag at 2.34 Å
O ×4 at 0.8160 0.8886 0.3937; neighbours 1 Al at 1.96 Å, 2 W at 2.03–2.10 Å
Volume 132.7 Å³ per formula unit, formation energy −2.160 eV/atom

---

### Li5Co3Sn2O10
Space group P1 (No. 1), 20 atoms in the conventional cell
Cell: a = 5.362 Å, b = 5.778 Å, c = 7.847 Å, α = 69.22 °, β = 70.75 °, γ = 86.61 °
Li ×1 at 0.1048 0.1315 0.2448; neighbours 4 O at 1.94–2.13 Å
Li ×1 at 0.3780 0.1175 0.7190; neighbours 4 O at 1.96–2.20 Å
Li ×1 at 0.8098 0.1633 0.5195; neighbours 5 O at 1.84–2.11 Å
Li ×1 at 0.4711 0.8194 0.4229; neighbours 5 O at 1.93–2.37 Å
Li ×1 at 0.9813 0.8314 0.7109; neighbours 5 O at 1.83–2.43 Å
Co ×1 at 0.0305 0.5248 0.4932; neighbours 6 O at 2.00–2.22 Å
Co ×1 at 0.1383 0.7561 0.0922; neighbours 4 O at 1.94–2.13 Å
Co ×1 at 0.8456 0.1687 0.9230; neighbours 3 O at 1.94–1.96 Å
Sn ×1 at 0.6305 0.4820 0.1507; neighbours 4 O at 2.01–2.19 Å
Sn ×1 at 0.3950 0.5018 0.8471; neighbours 4 O at 1.96–2.24 Å
O ×1 at 0.9016 0.4245 0.2849; neighbours 2 Li at 1.85–2.02 Å, 1 Sn at 2.01 Å, 2 Co at 2.13–2.22 Å
O ×1 at 0.6859 0.3114 0.7224; neighbours 2 Co at 1.94–2.16 Å, 2 Li at 1.98–2.06 Å, 1 Sn at 2.04 Å
O ×1 at 0.3669 0.1571 0.3602; neighbours 1 O at 1.50 Å, 2 Li at 1.93 Å, 1 Sn at 2.19 Å
O ×1 at 0.1722 0.1483 0.9811; neighbours 2 Co at 1.94–2.11 Å, 2 Li at 1.95–2.05 Å, 1 Sn at 2.15 Å
O ×1 at 0.1720 0.1714 0.5441; neighbours 1 O at 1.50 Å, 3 Li at 1.96–2.04 Å, 1 Co at 2.08 Å
O ×1 at 0.8219 0.8396 0.4525; neighbours 1 O at 1.52 Å, 4 Li at 1.98–2.43 Å, 1 Co at 2.06 Å
O ×1 at 0.8688 0.8125 0.9695; neighbours 1 Li at 1.88 Å, 2 Co at 1.94–1.96 Å, 1 Sn at 2.11 Å
O ×1 at 0.6583 0.8439 0.6508; neighbours 1 O at 1.52 Å, 4 Li at 1.84–2.37 Å, 1 Sn at 2.24 Å
O ×1 at 0.3589 0.6971 0.2535; neighbours 2 Co at 1.94–2.08 Å, 1 Li at 1.97 Å, 1 Sn at 2.01 Å
O ×1 at 0.2086 0.5978 0.6575; neighbours 2 Li at 1.83–1.96 Å, 1 Sn at 1.96 Å, 1 Co at 2.00 Å
Volume 214.2 Å³ per formula unit, formation energy −1.409 eV/atom

---

### MoW3Te2Se2S4
Space group P3m1 (No. 156), 12 atoms in the conventional cell
Cell: a = 3.262 Å, c = 34.565 Å
Te ×1 at 0.3333 0.6667 0.0369; neighbours 3 Mo at 2.67 Å, 6 Te at 3.26 Å
Te ×1 at 0.3333 0.6667 0.1468; neighbours 3 Mo at 2.68 Å, 6 Te at 3.26 Å
Mo ×1 at 0.0000 0.0000 0.0918; neighbours 6 Te at 2.67 Å, 6 Mo at 3.26 Å
W ×1 at 0.0000 0.0000 0.4723; neighbours 6 S at 2.43 Å
W ×1 at 0.3333 0.6667 0.2904; neighbours 6 Se at 2.52 Å
W ×1 at 0.3333 0.6667 0.6484; neighbours 6 S at 2.43 Å
Se ×1 at 0.0000 0.0000 0.3389; neighbours 3 W at 2.52 Å
Se ×1 at 0.0000 0.0000 0.2418; neighbours 3 W at 2.52 Å
S ×1 at 0.0000 0.0000 0.6927; neighbours 3 W at 2.43 Å
S ×1 at 0.3333 0.6667 0.4280; neighbours 3 W at 2.43 Å
S ×1 at 0.3333 0.6667 0.5167; neighbours 3 W at 2.43 Å
S ×1 at 0.0000 0.0000 0.6040; neighbours 3 W at 2.43 Å
Volume 318.5 Å³ per formula unit, formation energy −0.615 eV/atom

## K2PrJ5, J = Cl, Br and I, space group Pnma (No. 62) (±0.03 eV/atom)

- K2PrCl5: a 12.562 Å, b 8.678 Å, c 7.891 Å, energy of formation -2.523 eV/atom
- K2PrBr5: a 13.171 Å, b 9.091 Å, c 8.329 Å, energy of formation -2.138 eV/atom
- K2PrI5: a 14.124 Å, b 9.740 Å, c 8.995 Å, energy of formation -1.699 eV/atom

## Crystal structures

### RbK2PrV2O8
Space group P-3m1 (No. 164), 14 atoms in the conventional cell
Cell: a = 6.022 Å, c = 7.674 Å
K ×2 at 0.3333 0.6667 0.1859
Rb ×1 at 0.0000 0.0000 0.5000
Pr ×1 at 0.0000 0.0000 0.0000
V ×2 at 0.3333 0.6667 0.7353
O ×2 at 0.3333 0.6667 0.5204
O ×6 at 0.1775 0.8225 0.8156
Volume 241.0 Å³ per formula unit, formation energy -2.697 eV/atom

---

### KPrS2O8
Space group P-1 (No. 2), 24 atoms in the conventional cell
Cell: a = 5.400 Å, b = 6.919 Å, c = 8.323 Å, α = 86.42 °, β = 88.49 °, γ = 88.27 °
K ×2 at 0.2538 0.6530 0.3168
Pr ×2 at 0.8194 0.1812 0.1998
S ×2 at 0.7226 0.6946 0.0454
S ×2 at 0.2596 0.1742 0.4320
O ×2 at 0.2747 0.0772 0.5925
O ×2 at 0.2252 0.0375 0.3053
O ×2 at 0.5295 0.2239 0.9827
O ×2 at 0.8279 0.6127 0.8993
O ×2 at 0.9620 0.6935 0.5745
O ×2 at 0.7134 0.5485 0.1801
O ×2 at 0.4847 0.2854 0.3954
O ×2 at 0.8887 0.8539 0.0804
Volume 155.0 Å³ per formula unit, formation energy -2.370 eV/atom

---

### KSrPrSbO6
Space group P4_2/nnm (No. 134), 40 atoms in the conventional cell, origin choice 2
Cell: a = 8.301 Å, c = 8.220 Å
K ×4 at 0.2500 0.2500 0.2500
Sr ×2 at 0.7500 0.2500 0.7500
Sr ×2 at 0.2500 0.7500 0.7500
Pr ×4 at 0.5000 0.0000 0.0000
Sb ×4 at 0.0000 0.5000 0.5000
O ×16 at 0.2373 0.5082 0.5278
O ×8 at 0.9713 0.4713 0.7369
Volume 141.6 Å³ per formula unit, formation energy -2.607 eV/atom

---

### KTbPrSbO6
Space group P1 (No. 1), 10 atoms in the conventional cell
Cell: a = 5.763 Å, b = 5.776 Å, c = 5.790 Å, α = 90.34 °, β = 119.33 °, γ = 119.04 °
K ×1 at 0.4948 0.7448 0.2464
Tb ×1 at 0.0001 0.4979 0.5023
Pr ×1 at 0.4998 0.2285 0.7746
Sb ×1 at 0.0002 0.9991 0.0000
O ×1 at 0.4722 0.2121 0.1834
O ×1 at 0.5289 0.8191 0.7911
O ×1 at 0.9693 0.2818 0.8134
O ×1 at 0.9440 0.6803 0.1443
O ×1 at 0.1007 0.2161 0.3435
O ×1 at 0.9900 0.8202 0.7011
Volume 139.2 Å³ per formula unit, formation energy -2.833 eV/atom

---

### KPrYSbO6
Space group F-43m (No. 216), 40 atoms in the conventional cell
Cell: a = 8.219 Å
K ×4 at 0.2500 0.7500 0.2500
Pr ×4 at 0.7500 0.7500 0.2500
Y ×4 at 0.5000 0.0000 0.0000
Sb ×4 at 0.0000 0.5000 0.5000
O ×24 at 0.7631 0.0000 0.0000
Volume 138.8 Å³ per formula unit, formation energy -2.751 eV/atom

---

### KSrPrSeO6
Space group F-43m (No. 216), 40 atoms in the conventional cell
Cell: a = 8.142 Å
K ×4 at 0.0000 0.0000 0.0000
Sr ×4 at 0.5000 0.5000 0.5000
Pr ×4 at 0.2500 0.7500 0.7500
Se ×4 at 0.2500 0.7500 0.2500
O ×24 at 0.0300 0.7500 0.2500
Volume 135.0 Å³ per formula unit, formation energy -2.281 eV/atom

## Crystal structure

### KPrO2
Space group R-3m (No. 166), 12 atoms in the conventional cell
Cell: a = 3.625 Å, c = 18.497 Å
K ×3 at 0.0000 0.0000 0.0000; neighbours 6 O at 2.83 Å
Pr ×3 at 0.6667 0.3333 0.8333; neighbours 6 O at 2.40 Å
O ×6 at 0.3333 0.6667 0.8970; neighbours 3 Pr at 2.40 Å, 3 K at 2.83 Å
Volume 70.2 Å³ per formula unit, formation energy -2.930 eV/atom
Same arrangement of atoms: KEuO2, Sr2NCl, NdYO2, KSmO2